Relaxed crystal structure (computed, from a machine-learned potential, ±3 kJ/mol per atom)

Li2TiV5O12
Space group P1 (No. 1), 20 atoms in the conventional cell
Cell: a = 5.592 Å, b = 6.697 Å, c = 6.716 Å, α = 73.19 °, β = 72.53 °, γ = 72.08 °
Li ×1 at 0.7581 0.2995 0.6931; neighbours 4 O at 1.88–2.09 Å
Li ×1 at 0.2722 0.6890 0.2830; neighbours 5 O at 2.00–2.45 Å
Ti ×1 at 0.7429 0.9226 0.0774; neighbours 6 O at 1.86–2.05 Å
V ×1 at 0.2353 0.0912 0.9200; neighbours 6 O at 1.95–2.13 Å, 1 V at 2.86 Å
V ×1 at 0.3422 0.1528 0.3776; neighbours 5 O at 1.70–2.01 Å
V ×1 at 0.8460 0.3789 0.1603; neighbours 5 O at 1.73–2.08 Å, 1 V at 2.86 Å
V ×1 at 0.2217 0.6627 0.7913; neighbours 5 O at 1.72–2.23 Å
V ×1 at 0.6892 0.8279 0.6475; neighbours 6 O at 1.87–2.68 Å
O ×1 at 0.3494 0.9978 0.1870; neighbours 2 V at 1.85–1.95 Å, 1 Ti at 2.05 Å, 1 Li at 2.12 Å
O ×1 at 0.2860 0.9935 0.6594; neighbours 4 V at 1.87–2.23 Å
O ×1 at 0.8564 0.1966 0.9887; neighbours 2 V at 1.88–1.97 Å, 1 Ti at 2.00 Å, 1 Li at 2.09 Å
O ×1 at 0.4662 0.3700 0.3187; neighbours 2 V at 1.70–2.08 Å, 1 Li at 2.06 Å
O ×1 at 0.1753 0.3900 0.9544; neighbours 3 V at 1.89–1.99 Å
O ×1 at 0.9697 0.2968 0.3862; neighbours 2 V at 1.73–2.00 Å, 1 Li at 2.05 Å
O ×1 at 0.0623 0.6984 0.5953; neighbours 2 V at 1.72–1.96 Å, 1 Li at 2.08 Å
O ×1 at 0.7111 0.6603 0.0580; neighbours 2 V at 1.81–2.68 Å, 1 Ti at 1.86 Å, 1 Li at 2.45 Å
O ×1 at 0.5662 0.5817 0.7071; neighbours 2 V at 1.79–1.87 Å, 1 Li at 1.88 Å
O ×1 at 0.1156 0.7979 0.0290; neighbours 2 V at 1.91–2.13 Å, 1 Ti at 1.96 Å, 1 Li at 2.00 Å
O ×1 at 0.6972 0.9530 0.3589; neighbours 2 V at 1.87–2.01 Å, 1 Ti at 1.89 Å
O ×1 at 0.6370 0.0394 0.8072; neighbours 2 V at 1.92–2.10 Å, 1 Li at 1.93 Å, 1 Ti at 1.95 Å
Volume 222.8 Å³ per formula unit, formation energy -4921 kJ/mol